## Crystal structures (computed, machine-learned potential, ±5 kJ/mol per atom)

Ta3Se8Br6
Space group P1 (No. 1), 34 atoms in the conventional cell
Cell: a = 7.207 Å, b = 11.084 Å, c = 12.790 Å, α = 70.08 °, β = 77.46 °, γ = 81.88 °
Ta ×1; neighbours 6 Br at 2.48–2.53 Å
Ta ×1; neighbours 6 Br at 2.48–2.53 Å
Ta ×1; neighbours 8 Se at 2.60–2.74 Å
Ta ×1; neighbours 8 Se at 2.58–2.70 Å
Ta ×1; neighbours 8 Se at 2.59–2.73 Å
Ta ×1; neighbours 8 Se at 2.58–2.69 Å
Se ×1; neighbours 1 Se at 2.36 Å, 2 Ta at 2.59–2.71 Å
Se ×1; neighbours 1 Se at 2.37 Å, 2 Ta at 2.58–2.68 Å
Se ×1; neighbours 1 Se at 2.37 Å, 2 Ta at 2.60–2.69 Å
Se ×1; neighbours 1 Se at 2.37 Å, 2 Ta at 2.58–2.66 Å
Se ×1; neighbours 1 Se at 2.37 Å, 2 Ta at 2.59–2.74 Å
Se ×1; neighbours 1 Se at 2.37 Å, 2 Ta at 2.58–2.70 Å
Se ×1; neighbours 1 Se at 2.35 Å, 2 Ta at 2.64–2.66 Å
Se ×1; neighbours 1 Se at 2.35 Å, 2 Ta at 2.64–2.66 Å
Se ×1; neighbours 1 Se at 2.35 Å, 2 Ta at 2.60–2.63 Å
Se ×1; neighbours 1 Se at 2.35 Å, 2 Ta at 2.60–2.64 Å
Se ×1; neighbours 1 Se at 2.34 Å, 2 Ta at 2.60–2.64 Å
Se ×1; neighbours 1 Se at 2.34 Å, 2 Ta at 2.61–2.64 Å
Se ×1; neighbours 1 Se at 2.34 Å, 2 Ta at 2.66 Å
Se ×1; neighbours 1 Se at 2.37 Å, 2 Ta at 2.60–2.69 Å
Se ×1; neighbours 1 Se at 2.34 Å, 2 Ta at 2.65–2.68 Å
Se ×1; neighbours 1 Se at 2.36 Å, 2 Ta at 2.61–2.73 Å
Br ×1; neighbours 1 Ta at 2.51 Å
Br ×1; neighbours 1 Ta at 2.51 Å
Br ×1; neighbours 1 Ta at 2.49 Å
Br ×1; neighbours 1 Ta at 2.52 Å
Br ×1; neighbours 1 Ta at 2.48 Å
Br ×1; neighbours 1 Ta at 2.48 Å
Br ×1; neighbours 1 Ta at 2.53 Å
Br ×1; neighbours 1 Ta at 2.53 Å
Br ×1; neighbours 1 Ta at 2.52 Å
Br ×1; neighbours 1 Ta at 2.52 Å
Br ×1; neighbours 1 Ta at 2.52 Å
Br ×1; neighbours 1 Ta at 2.49 Å
Volume 467.5 Å³ per formula unit, formation energy -1260 kJ/mol

Mg3MnO4
Space group Pm-3m (No. 221), 8 atoms in the conventional cell
Cell: a = 4.260 Å
Mg ×3; neighbours 6 O at 2.13 Å
Mn ×1; neighbours 6 O at 2.13 Å
O ×3; neighbours 4 Mg at 2.13 Å, 2 Mn at 2.13 Å
O ×1; neighbours 6 Mg at 2.13 Å
Volume 77.3 Å³ per formula unit, formation energy -2181 kJ/mol
Same arrangement of atoms: Sr3CdO4, Mg3CoO4, Mg3NbO4, LiMg3O4

CoSm3AlS7
Space group P6_3 (No. 173), 24 atoms in the conventional cell
Cell: a = 9.728 Å, c = 6.030 Å
Sm ×6; neighbours 8 S at 2.79–3.63 Å
Al ×2; neighbours 4 S at 2.21–2.24 Å
Co ×2; neighbours 6 S at 2.46–2.54 Å
S ×6; neighbours 2 Co at 2.46–2.54 Å, 4 Sm at 2.79–3.63 Å
S ×6; neighbours 1 Al at 2.24 Å, 3 Sm at 2.79–2.96 Å
S ×2; neighbours 1 Al at 2.21 Å, 3 Sm at 2.79 Å
Volume 247.1 Å³ per formula unit, formation energy -2155 kJ/mol
Same arrangement of atoms: Sm3MnAlS7, CdGd3AlS7, CoLa3InS7, Ce3MnAlS7

SrMg6NiO8
Space group P4/mmm (No. 123), 16 atoms in the conventional cell
Cell: a = 4.413 Å, c = 8.577 Å
Sr ×1; neighbours 6 O at 2.21–2.34 Å
Mg ×1; neighbours 6 O at 2.13–2.21 Å
Mg ×1; neighbours 6 O at 2.16–2.21 Å
Mg ×4; neighbours 6 O at 2.04–2.24 Å
Ni ×1; neighbours 6 O at 1.95–2.21 Å
O ×2; neighbours 1 Ni at 1.95 Å, 4 Mg at 2.21 Å, 1 Sr at 2.34 Å
O ×2; neighbours 6 Mg at 2.13–2.21 Å
O ×2; neighbours 4 Mg at 2.04–2.21 Å, 2 Ni at 2.21 Å
O ×2; neighbours 4 Mg at 2.21–2.24 Å, 2 Sr at 2.21 Å
Volume 167.0 Å³ per formula unit, formation energy -4142 kJ/mol
Same arrangement of atoms: KMg6WO8, RbMg6WO8, Mg6ZnVO8, Mg6ZnYO8

Ca2H2S2O9
Space group P1 (No. 1), 45 atoms in the conventional cell
Cell: a = 6.876 Å, b = 9.302 Å, c = 9.381 Å, α = 79.67 °, β = 68.53 °, γ = 68.37 °
Ca ×1; neighbours 8 O at 2.36–2.62 Å
Ca ×1; neighbours 9 O at 2.36–2.63 Å
Ca ×1; neighbours 9 O at 2.38–2.90 Å
Ca ×1; neighbours 9 O at 2.37–2.78 Å
Ca ×1; neighbours 8 O at 2.39–2.60 Å
Ca ×1; neighbours 8 O at 2.38–2.59 Å
H ×1; neighbours 1 O at 0.96 Å
H ×1; neighbours 1 O at 0.96 Å
H ×1; neighbours 1 O at 0.96 Å
H ×1; neighbours 1 O at 0.97 Å
H ×1; neighbours 1 O at 0.96 Å
H ×1; neighbours 1 O at 0.96 Å
S ×1; neighbours 4 O at 1.47–1.48 Å
S ×1; neighbours 4 O at 1.47 Å
S ×1; neighbours 4 O at 1.46–1.48 Å
S ×1; neighbours 4 O at 1.46–1.48 Å
S ×1; neighbours 4 O at 1.47 Å
S ×1; neighbours 4 O at 1.46–1.48 Å
O ×1; neighbours 1 S at 1.48 Å, 2 Ca at 2.37–2.47 Å
O ×1; neighbours 1 S at 1.48 Å, 2 Ca at 2.36–2.46 Å
O ×1; neighbours 1 S at 1.47 Å, 2 Ca at 2.45 Å
O ×1; neighbours 1 S at 1.47 Å, 2 Ca at 2.43–2.45 Å
O ×1; neighbours 1 S at 1.47 Å, 2 Ca at 2.41–2.59 Å
O ×1; neighbours 1 S at 1.47 Å, 2 Ca at 2.41–2.60 Å
O ×1; neighbours 1 S at 1.47 Å, 2 Ca at 2.41–2.44 Å
O ×1; neighbours 1 S at 1.47 Å, 2 Ca at 2.41–2.43 Å
O ×1; neighbours 1 S at 1.47 Å, 2 Ca at 2.43–2.45 Å
O ×1; neighbours 1 S at 1.47 Å, 2 Ca at 2.43–2.45 Å
O ×1; neighbours 1 S at 1.47 Å, 2 Ca at 2.38–2.57 Å
O ×1; neighbours 1 S at 1.47 Å, 2 Ca at 2.39–2.55 Å
O ×1; neighbours 1 S at 1.46 Å, 2 Ca at 2.42–2.78 Å
O ×1; neighbours 1 S at 1.47 Å, 2 Ca at 2.47–2.90 Å
O ×1; neighbours 1 S at 1.48 Å, 2 Ca at 2.41–2.47 Å
O ×1; neighbours 1 S at 1.48 Å, 2 Ca at 2.41–2.46 Å
O ×1; neighbours 1 S at 1.47 Å, 2 Ca at 2.38–2.76 Å
O ×1; neighbours 1 S at 1.47 Å, 2 Ca at 2.38–2.76 Å
O ×1; neighbours 1 S at 1.47 Å, 2 Ca at 2.48–2.56 Å
O ×1; neighbours 1 S at 1.48 Å, 2 Ca at 2.52–2.58 Å
O ×1; neighbours 1 S at 1.48 Å, 2 Ca at 2.39–2.61 Å
O ×1; neighbours 1 S at 1.48 Å, 2 Ca at 2.40–2.62 Å
O ×1; neighbours 1 S at 1.46 Å, 2 Ca at 2.44–2.63 Å
O ×1; neighbours 1 S at 1.46 Å, 2 Ca at 2.47–2.57 Å
O ×1; neighbours 2 H at 0.96 Å, 1 Ca at 2.36 Å
O ×1; neighbours 2 H at 0.96 Å, 1 Ca at 2.37 Å
O ×1; neighbours 2 H at 0.96 Å, 1 Ca at 2.38 Å
Volume 172.8 Å³ per formula unit, formation energy -3219 kJ/mol

CaFe3H2P3O13
Space group Pbca (No. 61), 176 atoms in the conventional cell
Cell: a = 11.596 Å, b = 12.659 Å, c = 12.483 Å
Ca ×8; neighbours 9 O at 2.39–2.68 Å
Fe ×8; neighbours 6 O at 2.03–2.30 Å
Fe ×8; neighbours 6 O at 2.05–2.59 Å
Fe ×8; neighbours 6 O at 1.95–2.09 Å
P ×8; neighbours 4 O at 1.52–1.54 Å
P ×8; neighbours 4 O at 1.52–1.54 Å
P ×8; neighbours 4 O at 1.54–1.55 Å
H ×8; neighbours 1 O at 0.98 Å
H ×8; neighbours 1 O at 0.97 Å
O ×8; neighbours 1 P at 1.54 Å, 1 Fe at 2.01 Å, 1 Ca at 2.48 Å
O ×8; neighbours 1 P at 1.54 Å, 1 Fe at 1.95 Å, 1 Ca at 2.65 Å
O ×8; neighbours 1 P at 1.54 Å, 2 Fe at 2.02–2.11 Å
O ×8; neighbours 1 P at 1.54 Å, 1 Fe at 1.96 Å
O ×8; neighbours 1 P at 1.54 Å, 1 Fe at 2.01 Å, 1 Ca at 2.39 Å
O ×8; neighbours 1 P at 1.54 Å, 2 Fe at 2.07–2.09 Å
O ×8; neighbours 1 P at 1.54 Å, 2 Fe at 2.18–2.59 Å, 1 Ca at 2.51 Å
O ×8; neighbours 1 P at 1.54 Å, 1 Fe at 2.03 Å, 1 Ca at 2.43 Å
O ×8; neighbours 1 P at 1.53 Å, 2 Fe at 2.07–2.15 Å
O ×8; neighbours 1 P at 1.55 Å, 2 Fe at 2.12–2.30 Å, 1 Ca at 2.68 Å
O ×8; neighbours 2 H at 0.97 Å, 1 Fe at 2.16 Å, 1 Ca at 2.66 Å
O ×8; neighbours 1 P at 1.52 Å, 1 Fe at 2.05 Å, 1 Ca at 2.48 Å
O ×8; neighbours 1 P at 1.52 Å, 1 Fe at 2.06 Å, 1 Ca at 2.46 Å
Volume 229.0 Å³ per formula unit, formation energy -4836 kJ/mol

LiCoSiO4
Space group Pnma (No. 62), 28 atoms in the conventional cell
Cell: a = 9.932 Å, b = 5.807 Å, c = 4.548 Å
Li ×4; neighbours 6 O at 1.96–2.30 Å
Co ×4; neighbours 6 O at 1.91–1.94 Å
Si ×4; neighbours 4 O at 1.61–1.69 Å
O ×4; neighbours 1 Si at 1.69 Å, 2 Co at 1.91 Å, 1 Li at 2.03 Å
O ×8; neighbours 1 Si at 1.61 Å, 1 Co at 1.92 Å, 2 Li at 1.96–2.30 Å
O ×4; neighbours 1 Si at 1.63 Å, 2 Co at 1.94 Å, 1 Li at 2.18 Å
Volume 65.6 Å³ per formula unit, formation energy -1530 kJ/mol

CoPtN2
Space group P6_3/mmc (No. 194), 8 atoms in the conventional cell
Cell: a = 2.749 Å, c = 12.122 Å
Co ×2; neighbours 6 N at 1.92 Å
Pt ×2; neighbours 2 N at 1.96 Å
N ×4; neighbours 3 Co at 1.92 Å, 1 Pt at 1.96 Å
Volume 39.7 Å³ per formula unit, formation energy 188 kJ/mol

---

## Crystal structure (±1.2 kcal/mol per atom)

### Gd2InGe2
Space group P4/mbm (No. 127), 10 atoms in the conventional cell
Cell: a = 7.309 Å, c = 4.240 Å
Gd ×4 at 0.6778 0.8222 0.5000; neighbours 6 Ge at 2.96–3.08 Å, 4 In at 3.42 Å, 7 Gd at 3.68–4.24 Å
In ×2 at 0.0000 0.0000 0.0000; neighbours 4 Ge at 2.90 Å, 8 Gd at 3.42 Å
Ge ×4 at 0.6218 0.1218 0.0000; neighbours 1 Ge at 2.52 Å, 2 In at 2.90 Å, 6 Gd at 2.96–3.08 Å
Volume 113.2 Å³ per formula unit, formation energy -96 kcal/mol
Same arrangement of atoms: MgLa2Si2, MgNd2Ge2, Ho2InGe2, MgHo2Ge2